Relaxed crystal structures (computed, ±1.2 kcal/mol per atom)

### Li2FeP5O15
Space group P2_1/m (No. 11), 46 atoms in the conventional cell
Cell: a = 5.112 Å, b = 13.849 Å, c = 8.127 Å, β = 99.73 °
Li ×4 at 0.8118 0.6459 0.8468; neighbours 4 O at 1.88–2.36 Å
Fe ×2 at 0.5000 0.0000 0.5000; neighbours 6 O at 1.93–2.06 Å
P ×4 at 0.9899 0.8564 0.4774; neighbours 4 O at 1.49–1.58 Å
P ×4 at 0.6430 0.9115 0.1649; neighbours 4 O at 1.46–1.61 Å
P ×2 at 0.3580 0.7500 0.9863; neighbours 4 O at 1.48–1.60 Å
O ×4 at 0.1700 0.4163 0.4213; neighbours 1 P at 1.50 Å, 1 Fe at 2.06 Å, 1 Li at 2.36 Å
O ×2 at 0.9254 0.2500 0.0903; neighbours 1 P at 1.48 Å, 2 Li at 1.98 Å
O ×4 at 0.7262 0.3816 0.5165; neighbours 1 P at 1.49 Å, 1 Fe at 2.00 Å
O ×4 at 0.2319 0.0619 0.9775; neighbours 1 P at 1.46 Å, 1 Li at 1.88 Å
O ×4 at 0.1512 0.1530 0.7084; neighbours 2 P at 1.56–1.61 Å
O ×4 at 0.4515 0.0113 0.7303; neighbours 1 P at 1.50 Å, 1 Fe at 1.93 Å
O ×2 at 0.9712 0.7500 0.5443; neighbours 2 P at 1.58 Å
O ×2 at 0.4409 0.2500 0.1253; neighbours 1 P at 1.48 Å, 2 Li at 1.97 Å
O ×4 at 0.5962 0.3385 0.8849; neighbours 2 P at 1.59–1.60 Å
Volume 283.5 Å³ per formula unit, formation energy -1278 kcal/mol

---

### K3Cu8Se6
Space group C2/m (No. 12), 34 atoms in the conventional cell
Cell: a = 17.811 Å, b = 3.931 Å, c = 9.996 Å, β = 104.17 °
K ×4 at 0.3116 0.0000 0.1981; neighbours 7 Se at 3.30–3.61 Å
K ×2 at 0.0000 0.5000 0.5000; neighbours 8 Se at 3.37 Å
Cu ×4 at 0.3909 0.5000 0.7173; neighbours 4 Se at 2.37–2.67 Å
Cu ×4 at 0.4803 0.0000 0.8582; neighbours 3 Se at 2.41–2.46 Å
Cu ×4 at 0.4189 0.5000 0.9734; neighbours 3 Se at 2.36–2.53 Å
Cu ×4 at 0.2992 0.0000 0.5823; neighbours 4 Se at 2.46–2.64 Å
Se ×4 at 0.4629 0.5000 0.2156; neighbours 4 Cu at 2.36–2.53 Å, 4 K at 3.31–3.39 Å
Se ×4 at 0.3413 0.0000 0.8541; neighbours 6 Cu at 2.46–2.67 Å, 3 K at 3.30–3.61 Å
Se ×4 at 0.1567 0.0000 0.5259; neighbours 4 Cu at 2.37–2.46 Å, 4 K at 3.32–3.37 Å
Volume 339.3 Å³ per formula unit, formation energy -240 kcal/mol

---

### Sr3Cu2Cr2S2O5
Space group I4/mmm (No. 139), 28 atoms in the conventional cell
Cell: a = 3.914 Å, c = 25.537 Å
Sr ×2 at 0.5000 0.5000 0.0000; neighbours 12 O at 2.77–2.85 Å
Sr ×4 at 0.5000 0.5000 0.1407; neighbours 4 O at 2.48 Å, 4 S at 3.09 Å
Cr ×4 at 0.5000 0.5000 0.4270; neighbours 5 O at 1.86–1.97 Å
Cu ×4 at 0.5000 0.0000 0.2500; neighbours 4 S at 2.41 Å
S ×4 at 0.0000 0.0000 0.1947; neighbours 4 Cu at 2.41 Å, 4 Sr at 3.09 Å
O ×2 at 0.0000 0.0000 0.0000; neighbours 2 Cr at 1.86 Å, 4 Sr at 2.77 Å
O ×8 at 0.0000 0.5000 0.0809; neighbours 2 Cr at 1.97 Å, 4 Sr at 2.48–2.85 Å
Volume 195.6 Å³ per formula unit, formation energy -706 kcal/mol

---

### MgCoTiS4
Space group Imma (No. 74), 28 atoms in the conventional cell
Cell: a = 7.118 Å, b = 7.252 Å, c = 9.843 Å
Mg ×4 at 0.0000 0.7500 0.6231; neighbours 4 S at 2.39 Å
Ti ×4 at 0.7500 0.2500 0.7500; neighbours 6 S at 2.42–2.45 Å
Co ×4 at 0.0000 0.0000 0.0000; neighbours 6 S at 2.31–2.37 Å
S ×8 at 0.0000 0.4817 0.7654; neighbours 1 Co at 2.31 Å, 1 Mg at 2.40 Å, 2 Ti at 2.45 Å
S ×8 at 0.2850 0.2500 0.5058; neighbours 2 Co at 2.37 Å, 1 Mg at 2.39 Å, 1 Ti at 2.42 Å
Volume 127.0 Å³ per formula unit, formation energy -182 kcal/mol

---

### Na7CaY3P6O24
Space group P1 (No. 1), 123 atoms in the conventional cell
Cell: a = 9.131 Å, b = 9.144 Å, c = 22.014 Å, α = 89.94 °, β = 89.65 °, γ = 60.22 °
Na: neighbours 6 to 9 O at 2.19–3.04 Å
Ca: neighbours 7 to 8 O at 2.26–2.97 Å
Y: neighbours 6 to 8 O at 2.14–3.10 Å
P: neighbours 4 O at 1.51–1.57 Å
O: neighbours 1 P at 1.51–1.57 Å, 1 to 3 Na at 2.19–3.04 Å, 0 to 1 Ca at 2.26–2.97 Å, 0 to 2 Y at 2.14–3.10 Å
Volume 531.7 Å³ per formula unit, formation energy -2814 kcal/mol

---

### Li4Fe3Ti2Sn3O16
Space group P1 (No. 1), 28 atoms in the conventional cell
Cell: a = 6.031 Å, b = 6.034 Å, c = 9.529 Å, α = 89.80 °, β = 89.85 °, γ = 60.03 °
Li ×1 at 0.6708 0.6517 0.1048; neighbours 4 O at 1.94–2.03 Å
Li ×1 at 0.9897 0.0273 0.0135; neighbours 4 O at 1.76–2.08 Å
Li ×1 at 0.9870 0.0160 0.5007; neighbours 4 O at 1.77–2.06 Å
Li ×1 at 0.3341 0.3332 0.6003; neighbours 4 O at 1.95–2.04 Å
Ti ×1 at 0.6803 0.6497 0.5003; neighbours 6 O at 1.80–2.25 Å
Ti ×1 at 0.3503 0.3063 0.0209; neighbours 6 O at 1.84–2.25 Å
Fe ×1 at 0.8287 0.3451 0.7823; neighbours 6 O at 1.98–2.12 Å
Fe ×1 at 0.1781 0.1638 0.2854; neighbours 6 O at 1.96–2.14 Å
Fe ×1 at 0.6591 0.1652 0.2845; neighbours 6 O at 1.97–2.23 Å
Sn ×1 at 0.3362 0.8340 0.7868; neighbours 6 O at 2.03–2.09 Å
Sn ×1 at 0.8300 0.8332 0.7875; neighbours 6 O at 2.03–2.09 Å
Sn ×1 at 0.1719 0.6557 0.2877; neighbours 6 O at 2.00–2.11 Å
O ×1 at 0.3409 0.8270 0.4056; neighbours 1 Ti at 1.99 Å, 1 Li at 2.06 Å, 1 Fe at 2.10 Å, 1 Sn at 2.11 Å
O ×1 at 0.5174 0.9678 0.6587; neighbours 1 Li at 1.99 Å, 2 Sn at 2.05 Å, 1 Ti at 2.25 Å
O ×1 at 0.6676 0.6628 0.9008; neighbours 1 Li at 1.94 Å, 1 Fe at 2.01 Å, 2 Sn at 2.04 Å
O ×1 at 0.9943 0.0106 0.6860; neighbours 1 Li at 1.77 Å, 1 Fe at 1.98 Å, 2 Sn at 2.03 Å
O ×1 at 0.0009 0.0024 0.1980; neighbours 1 Li at 1.76 Å, 2 Fe at 1.96 Å, 1 Sn at 2.00 Å
O ×1 at 0.8419 0.8187 0.4117; neighbours 1 Ti at 1.92 Å, 1 Li at 1.99 Å, 1 Sn at 2.09 Å, 1 Fe at 2.18 Å
O ×1 at 0.5211 0.5224 0.6562; neighbours 1 Fe at 2.01 Å, 1 Li at 2.04 Å, 1 Sn at 2.06 Å, 1 Ti at 2.11 Å
O ×1 at 0.9586 0.5218 0.6571; neighbours 1 Fe at 2.00 Å, 1 Li at 2.03 Å, 1 Sn at 2.06 Å, 1 Ti at 2.09 Å
O ×1 at 0.1574 0.6826 0.9056; neighbours 2 Sn at 2.05 Å, 1 Li at 2.08 Å, 1 Ti at 2.25 Å
O ×1 at 0.8368 0.3476 0.4097; neighbours 1 Ti at 1.80 Å, 1 Li at 1.94 Å, 2 Fe at 2.14–2.23 Å
O ×1 at 0.0421 0.4720 0.1548; neighbours 1 Li at 2.00 Å, 1 Fe at 2.04 Å, 1 Ti at 2.05 Å, 1 Sn at 2.08 Å
O ×1 at 0.4710 0.4823 0.1466; neighbours 1 Ti at 1.97 Å, 1 Li at 1.97 Å, 1 Sn at 2.07 Å, 1 Fe at 2.12 Å
O ×1 at 0.3365 0.3224 0.3957; neighbours 1 Li at 1.95 Å, 2 Fe at 1.96–1.99 Å, 1 Sn at 2.02 Å
O ×1 at 0.1621 0.1738 0.9024; neighbours 1 Li at 1.97 Å, 1 Ti at 2.03 Å, 1 Fe at 2.09 Å, 1 Sn at 2.09 Å
O ×1 at 0.4710 0.0337 0.1431; neighbours 1 Ti at 1.84 Å, 1 Li at 2.03 Å, 2 Fe at 2.05–2.16 Å
O ×1 at 0.6638 0.1709 0.9052; neighbours 1 Ti at 1.98 Å, 1 Li at 2.00 Å, 1 Sn at 2.09 Å, 1 Fe at 2.12 Å
Volume 300.4 Å³ per formula unit, formation energy -1434 kcal/mol

---

### TiO
Space group P1 (No. 1), 100 atoms in the conventional cell
Cell: a = 10.212 Å, b = 10.487 Å, c = 10.565 Å, α = 88.78 °, β = 88.87 °, γ = 86.77 °
Ti: neighbours 3 to 7 O at 1.89–2.78 Å, 0 to 8 Ti at 2.46–2.90 Å
O: neighbours 3 to 6 Ti at 1.89–2.78 Å
Volume 22.6 Å³ per formula unit, formation energy -114 kcal/mol

---

### TiRh2Ga
Space group I4/mmm (No. 139), 8 atoms in the conventional cell
Cell: a = 4.102 Å, c = 6.610 Å
Ti ×2 at 0.5000 0.5000 0.5000; neighbours 8 Rh at 2.63 Å, 6 Ga at 2.90–3.30 Å
Ga ×2 at 0.0000 0.0000 0.5000; neighbours 8 Rh at 2.63 Å, 6 Ti at 2.90–3.30 Å
Rh ×4 at 0.5000 0.0000 0.7500; neighbours 4 Ti at 2.63 Å, 4 Ga at 2.63 Å, 6 Rh at 2.90–3.30 Å
Volume 55.6 Å³ per formula unit, formation energy -87 kcal/mol